# Li3In2P3O12 polymorphs (calculated, from a machine-learned potential, ±7 meV/atom)

A) R-3, 240.7 Å³ per formula unit, energy above the lowest 2 meV/atom; a = 8.486 Å, c = 23.161 Å
   Li: 4 O at 1.91–2.16 Å
   In: 6 O at 2.09–2.18 Å
   P: 4 O at 1.49–1.57 Å
   O: 1 P at 1.49–1.57 Å, 0 to 2 Li at 1.91–2.16 Å, 1 In at 2.09–2.18 Å

B) P2_1/c, 229.7 Å³ per formula unit, energy above the lowest 0 meV/atom; a = 8.522 Å, b = 8.854 Å, c = 14.852 Å, β = 124.9 °
   Li: 4 O at 1.92–2.13 Å
   In: 6 O at 2.04–2.23 Å
   P: 4 O at 1.51–1.56 Å
   O: 1 P at 1.51–1.56 Å, 0 to 2 Li at 1.92–2.13 Å, 1 In at 2.04–2.23 Å

# Li3InCl6 polymorphs (±1.5 kcal/mol)

a) C2, 202.9 Å³ per formula unit, energy above the lowest 0.0 kcal/mol; a = 6.323 Å, b = 10.909 Å, c = 35.294 Å, β = 90.5 °
   Li: 6 Cl at 2.47–2.73 Å
   In: 6 Cl at 2.49–2.51 Å
   Cl: 3 Li at 2.47–2.73 Å, 1 In at 2.49–2.51 Å

b) Fm-3m, 238.2 Å³ per formula unit, energy above the lowest 56.6 kcal/mol; a = 9.841 Å
   Li: 0 to 6 Cl at 2.45 Å
   In: 6 Cl at 2.47 Å
   Cl: 1 Li at 2.45 Å, 1 In at 2.47 Å

# Li3IrF6 polymorphs

1) Fm-3m, 117.5 Å³ per formula unit, relative energy 30.4 kcal/mol; a = 7.776 Å
   Li (0.750, 0.250, 0.250): no near neighbours
   Li (0.000, 0.500, 0.000): 6 F at 1.91 Å
   Ir (0.000, 0.500, 0.500): 6 F at 1.98 Å
   F (0.755, 0.500, 0.000): 1 Li at 1.91 Å, 1 Ir at 1.98 Å
2) P-1, 123.1 Å³ per formula unit, relative energy 0.0 kcal/mol; a = 4.449 Å, b = 5.607 Å, c = 5.795 Å, α = 63.0 °, β = 74.2 °, γ = 88.8 °
   Li (0.500, 0.500, 0.000): 4 F at 1.91–1.92 Å
   Li (0.000, 0.000, 0.500): 4 F at 1.84–1.92 Å
   Li (0.000, 0.500, 0.500): 4 F at 1.87–1.93 Å
   Ir (0.000, 0.000, 0.000): 6 F at 2.01 Å
   F (0.761, 0.802, 0.398): 2 Li at 1.92 Å, 1 Ir at 2.02 Å
   F (0.731, 0.289, 0.848): 2 Li at 1.87–1.91 Å, 1 Ir at 2.01 Å
   F (0.858, 0.763, 0.864): 2 Li at 1.84–1.92 Å, 1 Ir at 2.01 Å

# Li3Mg polymorphs (±7 meV/atom)

A) P6_3/mmc, 81.6 Å³ per formula unit, relative energy 4 meV/atom
   Li: 8 Li at 3.05–3.07 Å, 4 Mg at 3.06–3.08 Å
   Mg: 12 Li at 3.06–3.08 Å
B) Amm2, 81.4 Å³ per formula unit, relative energy 3 meV/atom
   Li: 8 Li at 2.98 Å
   Li: 4 Li at 2.98 Å, 4 Mg at 2.98 Å
   Mg: 8 Li at 2.98 Å, 2 Mg at 3.32 Å
C) Fm-3m, 81.5 Å³ per formula unit, relative energy 6 meV/atom
   Li: 4 Mg at 2.98 Å, 4 Li at 2.98 Å
   Li: 8 Li at 2.98 Å
   Mg: 8 Li at 2.98 Å
D) Immm, 80.7 Å³ per formula unit, relative energy 0 meV/atom
   Li: 4 Li at 2.89 Å, 4 Mg at 2.98 Å
   Li: 6 Li at 2.89–2.98 Å, 2 Mg at 3.04 Å
   Mg: 8 Li at 2.98–3.04 Å, 2 Mg at 3.34 Å